# Relaxed crystal structure (calculated, from a machine-learned potential, ±5 kJ/mol per atom)

### ScCoGe
Space group Pnma (No. 62), 12 atoms in the conventional cell
Cell: a = 6.468 Å, b = 4.034 Å, c = 7.036 Å
Sc ×4 at 0.4989 0.2500 0.6988; neighbours 6 Co at 2.74–3.17 Å, 6 Ge at 2.80–3.21 Å, 6 Sc at 3.31–4.03 Å
Co ×4 at 0.6540 0.2500 0.0609; neighbours 4 Ge at 2.38–2.47 Å, 6 Sc at 2.74–3.17 Å, 2 Co at 2.96 Å
Ge ×4 at 0.7849 0.2500 0.3900; neighbours 4 Co at 2.38–2.47 Å, 6 Sc at 2.80–3.21 Å
Volume 45.9 Å³ per formula unit, formation energy -232 kJ/mol

# Relaxed crystal structure (±0.03 eV per atom)

### Na5Sc3Si3GeS3O24
Space group P1 (No. 1), 117 atoms in the conventional cell
Cell: a = 8.720 Å, b = 8.817 Å, c = 22.004 Å, α = 87.08 °, β = 88.41 °, γ = 61.10 °
Na: neighbours 5 to 8 O at 2.23–3.04 Å
Sc: neighbours 6 O at 1.90–2.52 Å
Si: neighbours 4 O at 1.58–1.70 Å
Ge: neighbours 4 to 5 O at 1.71–2.01 Å
S: neighbours 4 O at 1.44–1.52 Å
O: neighbours 0 to 1 S at 1.44–1.52 Å, 0 to 1 Sc at 1.90–2.52 Å, 0 to 3 Na at 2.23–3.04 Å, 0 to 1 Si at 1.58–1.70 Å, 0 to 1 Ge at 1.71–2.01 Å
Volume 493.1 Å³ per formula unit, formation energy -100.60 eV per formula unit